## LiV2O5 polymorphs (computed, machine-learned potential, ±5 kJ/mol)

A) P2_1/m, 93.9 Å³ per formula unit, energy above the lowest 22.8 kJ/mol
   Li: 5 O at 1.99–2.26 Å
   O: 1 V at 1.62 Å, 2 Li at 2.26 Å
   O: 2 V at 1.74–1.94 Å, 2 Li at 2.20 Å
   O: 1 V at 1.59 Å
   O: 3 V at 1.92–1.98 Å, 1 Li at 1.99 Å
   O: 3 V at 1.88–2.01 Å
   V: 5 O at 1.62–1.98 Å
   V: 5 O at 1.59–2.01 Å
B) Cmc2_1, 99.2 Å³ per formula unit, energy above the lowest 23.5 kJ/mol
   Li: 6 O at 1.97–2.43 Å
   V: 5 O at 1.60–1.96 Å
   V: 5 O at 1.60–1.97 Å
   O: 1 V at 1.60 Å, 1 Li at 2.09 Å
   O: 2 V at 1.78–1.93 Å, 2 Li at 2.09 Å
   O: 3 V at 1.90–1.97 Å, 1 Li at 2.43 Å
   O: 1 V at 1.60 Å, 1 Li at 1.97 Å
   O: 3 V at 1.93–1.96 Å, 1 Li at 2.30 Å
C) Pnnm, 99.1 Å³ per formula unit, energy above the lowest 22.8 kJ/mol
   Li: 6 O at 1.98–2.46 Å
   V: 5 O at 1.61–1.97 Å
   V: 5 O at 1.60–1.97 Å
   O: 3 V at 1.90–1.97 Å, 1 Li at 2.46 Å
   O: 1 V at 1.61 Å, 1 Li at 1.98 Å
   O: 1 V at 1.60 Å, 1 Li at 2.07 Å
   O: 2 V at 1.78–1.93 Å, 2 Li at 2.09 Å
   O: 3 V at 1.93–1.97 Å, 1 Li at 2.28 Å
D) Pnma, 93.3 Å³ per formula unit, energy above the lowest 0.0 kJ/mol
   Li: 6 O at 1.99–2.25 Å
   V: 6 O at 1.63–2.40 Å
   V: 4 O at 1.68–1.73 Å
   O: 2 V at 1.68–1.93 Å
   O: 2 V at 1.63–2.40 Å, 2 Li at 2.25 Å
   O: 2 V at 1.72–1.95 Å, 1 Li at 1.99 Å
   O: 2 V at 1.73–2.00 Å, 2 Li at 2.18 Å
E) Pmn2_1, 93.4 Å³ per formula unit, energy above the lowest 26.0 kJ/mol
   Li: 5 O at 1.99–2.25 Å
   V: 5 O at 1.62–1.97 Å
   V: 5 O at 1.59–2.02 Å
   O: 1 V at 1.62 Å, 2 Li at 2.25 Å
   O: 1 V at 1.59 Å
   O: 3 V at 1.89–1.97 Å
   O: 3 V at 1.91–2.02 Å, 1 Li at 1.99 Å
   O: 2 V at 1.75–1.92 Å, 2 Li at 2.22 Å
F) Cmc2_1, 84.0 Å³ per formula unit, energy above the lowest 540.1 kJ/mol
   Li: 5 O at 1.90–2.25 Å
   V: 5 O at 1.76–1.97 Å, 4 V at 2.75–2.81 Å
   V: 5 O at 1.79–2.10 Å, 4 V at 2.75–2.81 Å
   O: 1 O at 1.44 Å, 1 V at 1.85 Å, 1 Li at 1.90 Å
   O: 1 O at 1.44 Å, 1 V at 1.79 Å
   O: 3 V at 1.92–1.96 Å
   O: 2 V at 1.76–1.95 Å, 2 Li at 2.25 Å
   O: 3 V at 1.97–2.10 Å, 2 Li at 2.05 Å
G) Pnma, 91.9 Å³ per formula unit, energy above the lowest 2.3 kJ/mol
   Li: 6 O at 1.96–2.33 Å
   V: 5 O at 1.62–1.97 Å
   V: 5 O at 1.61–1.97 Å
   O: 2 V at 1.72–1.96 Å, 2 Li at 2.21 Å
   O: 1 V at 1.61 Å, 2 Li at 2.33 Å
   O: 1 V at 1.62 Å, 1 Li at 1.96 Å
   O: 3 V at 1.94–1.97 Å, 1 Li at 2.03 Å
   O: 3 V at 1.89–1.97 Å

## LiV2P2O8 polymorphs (±2 kcal/mol)

A) P2_1, 134.9 Å³ per formula unit, relative energy 4.8 kcal/mol; a = 4.796 Å, b = 8.887 Å, c = 6.328 Å, β = 90.2 °
   Li: 4 O at 1.96–2.21 Å
   V: 6 O at 1.93–2.27 Å
   P: 4 O at 1.49–1.58 Å
   O: 1 P at 1.49–1.58 Å, 1 to 2 V at 1.93–2.27 Å, 0 to 1 Li at 1.96–2.21 Å

B) P2_1, 138.7 Å³ per formula unit, relative energy 0.0 kcal/mol; a = 4.728 Å, b = 10.132 Å, c = 5.790 Å, β = 91.2 °
   Li: 6 O at 2.01–2.25 Å
   V: 6 O at 1.97–2.19 Å
   P: 4 O at 1.50–1.59 Å
   O: 1 P at 1.50–1.59 Å, 1 to 2 V at 1.97–2.19 Å, 0 to 1 Li at 2.01–2.25 Å

## LiV2Si2O8 polymorphs

a) Cm, 130.6 Å³ per formula unit, energy above the lowest 0.0 kcal/mol; a = 7.950 Å, b = 5.354 Å, c = 6.135 Å, β = 90.0 °
   Li: 4 O at 1.86–2.06 Å
   V: 6 O at 1.75–2.12 Å
   Si: 4 O at 1.58–1.65 Å
   O: 1 Si at 1.58–1.65 Å, 0 to 1 Li at 1.86–2.06 Å, 1 to 2 V at 1.75–2.12 Å

b) P222_1, 125.8 Å³ per formula unit, energy above the lowest 5.2 kcal/mol; a = 5.626 Å, b = 5.715 Å, c = 7.827 Å
   Li: 6 O at 1.86–2.40 Å
   V: 6 O at 1.83–2.12 Å
   Si: 4 O at 1.59–1.68 Å
   O: 1 Si at 1.59–1.68 Å, 1 to 2 V at 1.83–2.12 Å, 0 to 1 Li at 1.86–2.40 Å

c) P2_1, 135.3 Å³ per formula unit, energy above the lowest 4.4 kcal/mol; a = 4.781 Å, b = 9.909 Å, c = 5.710 Å, β = 90.5 °
   Li: 5 O at 1.97–2.25 Å
   V: 6 O at 1.80–2.09 Å
   Si: 4 O at 1.60–1.67 Å
   O: 1 Si at 1.60–1.67 Å, 1 to 2 V at 1.80–2.09 Å, 0 to 1 Li at 1.97–2.25 Å

d) Pc, 131.0 Å³ per formula unit, energy above the lowest 1.1 kcal/mol; a = 6.218 Å, b = 4.760 Å, c = 8.851 Å, β = 90.4 °
   Li: 4 O at 1.92–2.05 Å
   V: 6 O at 1.75–2.16 Å
   Si: 4 O at 1.59–1.65 Å
   O: 1 Si at 1.59–1.65 Å, 1 to 2 V at 1.75–2.16 Å, 0 to 1 Li at 1.92–2.05 Å